# Crystal structures (computed, ±5 kJ/mol per atom)

### Rb2AlInH6
Space group Fm-3m (No. 225), 40 atoms in the conventional cell
Cell: a = 8.465 Å
Rb ×8 at 0.2500 0.2500 0.7500
Al ×4 at 0.0000 0.5000 0.0000
In ×4 at 0.0000 0.5000 0.5000
H ×24 at 0.2904 0.0000 0.0000
Volume 151.6 Å³ per formula unit, formation energy -98 kJ/mol
Same arrangement of atoms: K2TlAsF6, Rb2ScInF6, Cs2TlAsF6

---

### YSnF7
Space group P2_1/c (No. 14), 36 atoms in the conventional cell
Cell: a = 8.822 Å, b = 5.527 Å, c = 11.893 Å, β = 117.69 °
Y ×4 at 0.1868 0.7581 0.7652
Sn ×4 at 0.7275 0.7564 0.9568
F ×4 at 0.2910 0.4512 0.9176
F ×4 at 0.7204 0.4474 0.5449
F ×4 at 0.4792 0.7720 0.8600
F ×4 at 0.9761 0.7594 0.0538
F ×4 at 0.2717 0.9752 0.6420
F ×4 at 0.2563 0.0448 0.1735
F ×4 at 0.0328 0.4127 0.2326
Volume 128.4 Å³ per formula unit, formation energy -3044 kJ/mol

---

### LiMnH2PO5
Space group P1 (No. 1), 80 atoms in the conventional cell
Cell: a = 7.976 Å, b = 10.379 Å, c = 10.619 Å, α = 94.80 °, β = 106.75 °, γ = 108.82 °
Li: neighbours 3 to 4 O at 1.86–2.24 Å
Mn: neighbours 6 O at 2.03–2.34 Å
P: neighbours 4 O at 1.52–1.56 Å
H: neighbours 1 O at 0.98–1.01 Å
O: neighbours 0 to 1 P at 1.52–1.56 Å, 0 to 2 Li at 1.86–2.24 Å, 1 to 2 Mn at 2.03–2.34 Å, 0 to 2 H at 0.98–1.01 Å
Volume 97.7 Å³ per formula unit, formation energy -2033 kJ/mol

* * *

# Rb2YInL6, L = F, Cl and I, space group Fm-3m (No. 225) (±0.03 eV/atom)

Rb2YInF6: a 9.433 Å; L–Y distance 2.15 Å; formation energy -3.228 eV/atom. Rb2YInCl6: a 11.168 Å; L–Y distance 2.60 Å; formation energy -2.127 eV/atom. Rb2YInI6: a 12.453 Å; L–Y distance 2.98 Å; formation energy -1.369 eV/atom.

* * *

# Polymorphs of RbMgInMo2O8 (±8 kJ/mol)

a) Cm, 252.1 Å³ per formula unit, relative energy 0.0 kJ/mol; a = 10.566 Å, b = 6.054 Å, c = 7.885 Å, β = 91.3 °
   Rb: 10 O at 2.82–3.72 Å
   Mg: 4 O at 1.92–1.94 Å
   In: 3 O at 2.41–2.43 Å
   Mo: 4 O at 1.72–1.80 Å
   O: 1 Mo at 1.72–1.80 Å, 0 to 1 In at 2.41–2.43 Å, 0 to 3 Rb at 2.82–3.72 Å, 0 to 1 Mg at 1.92–1.94 Å
b) Cm, 209.0 Å³ per formula unit, relative energy 140.6 kJ/mol; a = 8.359 Å, b = 6.116 Å, c = 8.427 Å, β = 104.0 °
   Rb: 9 O at 2.83–3.68 Å
   Mg: 4 O at 1.91–1.99 Å
   In: 6 O at 2.10–2.23 Å
   Mo: 4 O at 1.79–1.88 Å
   O: 1 Mo at 1.79–1.88 Å, 0 to 1 Mg at 1.91–1.99 Å, 0 to 1 In at 2.10–2.23 Å, 0 to 3 Rb at 2.83–3.68 Å